## CaH8N2O10 polymorphs (computed, machine-learned potential, ±3 kcal/mol)

a) Pc, 193.3 Å³ per formula unit, energy above the lowest 0.0 kcal/mol
   Ca: 9 O at 2.34–2.89 Å
   H: 1 O at 0.97–0.98 Å
   N: 3 O at 1.22–1.28 Å
   O: 0 to 1 N at 1.22–1.28 Å, 0 to 2 H at 0.97–0.98 Å, 0 to 2 Ca at 2.34–2.89 Å

b) P2_1/c, 196.1 Å³ per formula unit, energy above the lowest 0.0 kcal/mol
   Ca: 9 O at 2.35–2.87 Å
   H: 1 O at 0.96–0.98 Å
   N: 3 O at 1.23–1.28 Å
   O: 0 to 1 N at 1.23–1.28 Å, 0 to 2 Ca at 2.35–2.87 Å, 0 to 2 H at 0.96–0.98 Å

c) P2_1, 195.8 Å³ per formula unit, energy above the lowest 0.5 kcal/mol
   Ca: 9 O at 2.37–2.87 Å
   H: 1 O at 0.96–0.98 Å
   N: 3 O at 1.23–1.27 Å
   O: 0 to 1 N at 1.23–1.27 Å, 0 to 2 Ca at 2.37–2.87 Å, 0 to 2 H at 0.96–0.98 Å